## In2S3 with sulfides of the alkali metals (calculated, from a machine-learned potential, ±7 kcal/mol)

K: reaction K2S + 5 In2S3 → 2 KIn5S8; reaction energy per formula unit formed -22 kcal/mol; change in volume -4.4 %. Rb: reaction Rb2S + 5 In2S3 → 2 RbIn5S8; reaction energy per formula unit formed -26 kcal/mol; change in volume -5.9 %. Cs: reaction Cs2S + 5 In2S3 → 2 CsIn5S8; reaction energy per formula unit formed -29 kcal/mol; change in volume -5.2 %.